## Crystal structures (computed, ±0.05 eV per atom)

Li4Cr5BiO12
Space group C2/m (No. 12), 44 atoms in the conventional cell
Cell: a = 5.181 Å, b = 8.982 Å, c = 10.238 Å, β = 97.28 °
Li ×8 at 0.2833 0.8301 0.7917; neighbours 4 O at 1.92–2.03 Å
Cr ×4 at 0.5000 0.6628 0.0000; neighbours 6 O at 1.99–2.04 Å
Cr ×4 at 0.0000 0.6654 0.5000; neighbours 6 O at 1.96–1.99 Å
Cr ×2 at 0.0000 0.5000 0.0000; neighbours 6 O at 1.97–2.04 Å
Bi ×2 at 0.0000 0.0000 0.5000; neighbours 6 O at 2.07–2.10 Å
O ×8 at 0.2982 0.6756 0.3965; neighbours 1 Li at 1.92 Å, 2 Cr at 1.98 Å, 1 Bi at 2.10 Å
O ×8 at 0.3645 0.8276 0.1015; neighbours 3 Cr at 1.99–2.04 Å, 2 Li at 2.00 Å
O ×4 at 0.1521 0.0000 0.8966; neighbours 3 Cr at 1.97–2.02 Å, 2 Li at 2.03 Å
O ×4 at 0.3232 0.0000 0.3998; neighbours 2 Cr at 1.96 Å, 1 Bi at 2.07 Å
Volume 236.3 Å³ per formula unit, formation energy -45.58 eV per formula unit

---

Mg14CrBi
Space group Amm2 (No. 38), 32 atoms in the conventional cell
Cell: a = 10.321 Å, b = 6.339 Å, c = 10.978 Å
Mg ×2 at 0.0000 0.5000 0.6666; neighbours 12 Mg at 3.16–3.19 Å
Mg ×2 at 0.0000 0.0000 0.6660; neighbours 12 Mg at 3.14–3.20 Å
Mg ×4 at 0.5000 0.2511 0.9156; neighbours 8 Mg at 3.13–3.20 Å, 2 Bi at 3.14–3.20 Å, 2 Cr at 3.16–3.18 Å
Mg ×4 at 0.0000 0.2514 0.9173; neighbours 12 Mg at 3.12–3.21 Å
Mg ×8 at 0.2521 0.2438 0.0830; neighbours 10 Mg at 3.09–3.25 Å, 1 Cr at 3.13 Å, 1 Bi at 3.17 Å
Mg ×4 at 0.2546 0.5000 0.8308; neighbours 1 Cr at 3.11 Å, 11 Mg at 3.13–3.21 Å
Mg ×4 at 0.2451 0.0000 0.8358; neighbours 11 Mg at 3.12–3.22 Å, 1 Bi at 3.21 Å
Cr ×2 at 0.5000 0.5000 0.6666; neighbours 10 Mg at 3.11–3.18 Å, 2 Bi at 3.17 Å
Bi ×2 at 0.5000 0.0000 0.6688; neighbours 10 Mg at 3.14–3.21 Å, 2 Cr at 3.17 Å
Volume 359.1 Å³ per formula unit, formation energy 0.67 eV per formula unit

---

Mg6CrBi
Space group Amm2 (No. 38), 16 atoms in the conventional cell
Cell: a = 5.092 Å, b = 6.365 Å, c = 10.921 Å
Mg ×4 at 0.0000 0.2392 0.0794; neighbours 2 Cr at 3.03–3.29 Å, 8 Mg at 3.04–3.32 Å, 2 Bi at 3.19 Å
Mg ×2 at 0.0000 0.5000 0.8349; neighbours 10 Mg at 3.12–3.18 Å, 2 Cr at 3.18 Å
Mg ×4 at 0.5000 0.2451 0.9142; neighbours 2 Cr at 3.10 Å, 2 Bi at 3.10–3.22 Å, 8 Mg at 3.12–3.24 Å
Mg ×2 at 0.5000 0.5000 0.6696; neighbours 10 Mg at 3.12–3.20 Å, 2 Bi at 3.18 Å
Cr ×2 at 0.0000 0.5000 0.3392; neighbours 10 Mg at 3.03–3.29 Å, 2 Bi at 3.15 Å
Bi ×2 at 0.5000 0.5000 0.1692; neighbours 10 Mg at 3.10–3.22 Å, 2 Cr at 3.15 Å
Volume 177.0 Å³ per formula unit, formation energy 0.60 eV per formula unit

---

Mg6CrBi
Space group Amm2 (No. 38), 16 atoms in the conventional cell
Cell: a = 5.128 Å, b = 6.323 Å, c = 10.940 Å
Mg ×4 at 0.5000 0.7470 0.9158; neighbours 8 Mg at 3.12–3.20 Å, 2 Cr at 3.15–3.17 Å, 2 Bi at 3.15–3.17 Å
Mg ×4 at 0.0000 0.7632 0.0827; neighbours 8 Mg at 2.99–3.33 Å, 2 Cr at 3.11 Å, 2 Bi at 3.20 Å
Mg ×2 at 0.0000 0.5000 0.8295; neighbours 10 Mg at 3.09–3.23 Å, 2 Cr at 3.13 Å
Mg ×2 at 0.0000 0.5000 0.3397; neighbours 10 Mg at 3.05–3.27 Å, 2 Bi at 3.18 Å
Cr ×2 at 0.5000 0.5000 0.6662; neighbours 10 Mg at 3.11–3.17 Å, 2 Bi at 3.16 Å
Bi ×2 at 0.5000 0.5000 0.1677; neighbours 10 Mg at 3.15–3.20 Å, 2 Cr at 3.16 Å
Volume 177.4 Å³ per formula unit, formation energy 0.62 eV per formula unit